Crystal structures (computed, machine-learned potential, ±0.7 kcal/mol per atom)

### Li4MnV3P8O28
Space group P1 (No. 1), 44 atoms in the conventional cell
Cell: a = 7.677 Å, b = 9.706 Å, c = 10.306 Å, α = 106.96 °, β = 95.49 °, γ = 110.16 °
Li ×1 at 0.0048 0.0179 0.2065; neighbours 4 O at 1.87–2.48 Å
Li ×1 at 0.1547 0.8800 0.0257; neighbours 4 O at 1.80–2.07 Å
Li ×1 at 0.7944 0.3994 0.1891; neighbours 4 O at 1.87–2.43 Å
Li ×1 at 0.5080 0.5276 0.2284; neighbours 4 O at 1.84–2.32 Å
Mn ×1 at 0.5427 0.2788 0.5732; neighbours 3 O at 2.05–2.16 Å
V ×1 at 0.0372 0.7441 0.4941; neighbours 5 O at 2.02–2.15 Å, 1 P at 2.47 Å
V ×1 at 0.3596 0.5674 0.5376; neighbours 5 O at 1.83–2.26 Å
V ×1 at 0.8389 0.0571 0.5352; neighbours 5 O at 2.09–2.16 Å
P ×1 at 0.8265 0.6760 0.1557; neighbours 4 O at 1.48–1.72 Å
P ×1 at 0.4121 0.1971 0.2175; neighbours 4 O at 1.49–1.71 Å
P ×1 at 0.5719 0.0826 0.6846; neighbours 3 O at 1.51–1.81 Å
P ×1 at 0.2514 0.8145 0.7203; neighbours 3 O at 1.48–1.69 Å
P ×1 at 0.3720 0.8151 0.3804; neighbours 3 O at 1.61–1.68 Å
P ×1 at 0.9094 0.3410 0.4227; neighbours 3 O at 1.56–1.78 Å
P ×1 at 0.7281 0.6077 0.5430; neighbours 3 O at 1.57–1.65 Å, 1 V at 2.47 Å
P ×1 at 0.1812 0.0580 0.4991; neighbours 3 O at 1.55–1.68 Å
O ×1 at 0.8153 0.0508 0.0176; neighbours 1 O at 1.20 Å, 1 Li at 2.48 Å
O ×1 at 0.6029 0.5180 0.6268; neighbours 1 P at 1.57 Å, 1 Mn at 2.09 Å, 1 V at 2.26 Å
O ×1 at 0.5355 0.0780 0.1827; neighbours 1 O at 1.33 Å, 1 P at 1.71 Å
O ×1 at 0.1970 0.4622 0.9795; neighbours 1 O at 1.20 Å
O ×1 at 0.7870 0.2461 0.5049; neighbours 1 P at 1.57 Å, 1 V at 2.11 Å, 1 Mn at 2.16 Å
O ×1 at 0.7451 0.4826 0.9078; neighbours 1 O at 1.33 Å
O ×1 at 0.8935 0.6376 0.2812; neighbours 1 P at 1.54 Å, 1 Li at 2.05 Å, 1 V at 2.13 Å
O ×1 at 0.4277 0.2403 0.3722; neighbours 1 P at 1.51 Å, 1 Mn at 2.05 Å
O ×1 at 0.9677 0.8073 0.1265; neighbours 1 P at 1.49 Å, 2 Li at 1.87–1.91 Å
O ×1 at 0.5321 0.3305 0.1773; neighbours 1 P at 1.50 Å, 2 Li at 1.87–1.91 Å
O ×1 at 0.1199 0.4062 0.5047; neighbours 1 P at 1.56 Å, 1 V at 1.88 Å
O ×1 at 0.5388 0.9349 0.5186; neighbours 2 P at 1.64–1.81 Å, 1 V at 2.16 Å
O ×1 at 0.6279 0.6644 0.1430; neighbours 1 P at 1.48 Å, 1 Li at 1.84 Å
O ×1 at 0.2140 0.8991 0.4039; neighbours 2 P at 1.68 Å, 1 V at 2.15 Å
O ×1 at 0.8620 0.5127 0.4836; neighbours 2 P at 1.65–1.78 Å, 1 V at 2.15 Å
O ×1 at 0.2100 0.4670 0.0983; neighbours 1 O at 1.20 Å, 1 Li at 2.32 Å
O ×1 at 0.0430 0.9619 0.5781; neighbours 1 P at 1.61 Å, 2 V at 2.02–2.15 Å
O ×1 at 0.8230 0.5070 0.0377; neighbours 1 O at 1.33 Å, 1 P at 1.72 Å, 1 Li at 2.10 Å
O ×1 at 0.0269 0.0735 0.4017; neighbours 1 P at 1.55 Å, 1 Li at 1.90 Å, 1 V at 2.09 Å
O ×1 at 0.5594 0.5934 0.4310; neighbours 1 P at 1.59 Å, 1 Li at 1.95 Å, 1 V at 1.96 Å
O ×1 at 0.1748 0.8196 0.8472; neighbours 1 P at 1.48 Å, 1 Li at 1.80 Å
O ×1 at 0.4216 0.9951 0.7567; neighbours 2 P at 1.57–1.69 Å
O ×1 at 0.3827 0.7175 0.7026; neighbours 1 P at 1.59 Å, 1 V at 1.83 Å
O ×1 at 0.7715 0.0971 0.7322; neighbours 1 P at 1.51 Å, 1 V at 2.10 Å
O ×1 at 0.8497 0.1857 0.0316; neighbours 1 O at 1.20 Å, 1 Li at 2.43 Å
O ×1 at 0.2487 0.6754 0.4296; neighbours 1 P at 1.61 Å, 2 V at 2.04 Å
O ×1 at 0.4293 0.9266 0.1189; neighbours 1 O at 1.33 Å, 1 Li at 2.07 Å
O ×1 at 0.2146 0.1019 0.1334; neighbours 1 P at 1.49 Å, 2 Li at 1.87–1.98 Å
Volume 672.8 Å³ per formula unit, formation energy -1715 kcal/mol

### Li12Mn3V5P12O48
Space group P1 (No. 1), 80 atoms in the conventional cell
Cell: a = 8.480 Å, b = 8.506 Å, c = 12.079 Å, α = 89.78 °, β = 88.68 °, γ = 89.51 °
Li: neighbours 4 O at 1.87–2.10 Å
Mn: neighbours 6 O at 1.87–2.40 Å
V: neighbours 6 O at 1.89–2.14 Å
P: neighbours 4 O at 1.50–1.56 Å
O: neighbours 1 P at 1.50–1.56 Å, 0 to 1 Mn at 1.87–2.40 Å, 0 to 2 Li at 1.87–2.10 Å, 0 to 1 V at 1.89–2.14 Å
Volume 871.1 Å³ per formula unit, formation energy -4765 kcal/mol

Crystal structures (±0.03 eV per atom)

### Li12Mn3V5P12O48
Space group P1 (No. 1), 80 atoms in the conventional cell
Cell: a = 8.484 Å, b = 8.585 Å, c = 11.982 Å, α = 90.33 °, β = 91.20 °, γ = 90.06 °
Li: neighbours 4 O at 1.90–2.11 Å
Mn: neighbours 6 O at 1.85–2.39 Å
V: neighbours 6 O at 1.88–2.17 Å
P: neighbours 4 O at 1.49–1.56 Å
O: neighbours 1 P at 1.49–1.56 Å, 0 to 2 Li at 1.90–2.11 Å, 0 to 1 V at 1.88–2.17 Å, 0 to 1 Mn at 1.85–2.39 Å
Volume 872.5 Å³ per formula unit, formation energy -206.56 eV per formula unit

---

### Li6MnV3P6O24
Space group P1 (No. 1), 80 atoms in the conventional cell
Cell: a = 8.516 Å, b = 8.534 Å, c = 12.015 Å, α = 89.51 °, β = 88.98 °, γ = 89.47 °
Li: neighbours 4 O at 1.87–2.10 Å
Mn: neighbours 6 O at 1.87–2.33 Å
V: neighbours 6 O at 1.89–2.14 Å
P: neighbours 4 O at 1.49–1.55 Å
O: neighbours 1 P at 1.49–1.55 Å, 0 to 2 Li at 1.87–2.10 Å, 0 to 1 V at 1.89–2.14 Å, 0 to 1 Mn at 1.87–2.33 Å
Volume 436.5 Å³ per formula unit, formation energy -104.09 eV per formula unit